Relaxed crystal structure (calculated, from a machine-learned potential, ±0.03 eV per atom)

Cs2ZrO3
Space group Cmcm (No. 63), 24 atoms in the conventional cell
Cell: a = 11.228 Å, b = 7.651 Å, c = 5.919 Å
Cs ×8 at 0.6634 0.3543 0.7500; neighbours 8 O at 3.01–4.04 Å
Zr ×4 at 0.5000 0.9163 0.7500; neighbours 5 O at 1.91–2.09 Å
O ×4 at 0.5000 0.3336 0.2500; neighbours 1 Zr at 1.91 Å, 8 Cs at 3.01–4.04 Å
O ×8 at 0.1188 0.5000 0.5000; neighbours 2 Zr at 2.09 Å, 4 Cs at 3.07–3.13 Å
Volume 127.1 Å³ per formula unit, formation energy -16.38 eV per formula unit


Relaxed crystal structures (±0.03 eV/atom)

CsPbPS4
Space group Pna2_1 (No. 33), 28 atoms in the conventional cell
Cell: a = 17.942 Å, b = 6.263 Å, c = 6.783 Å
Cs ×4 at 0.7965 0.9387 0.7437; neighbours 11 S at 3.44–4.19 Å
P ×4 at 0.9028 0.2179 0.2582; neighbours 4 S at 2.03–2.07 Å
Pb ×4 at 0.5160 0.2064 0.7077; neighbours 8 S at 2.91–3.52 Å
S ×4 at 0.8751 0.3990 0.4962; neighbours 1 P at 2.03 Å, 2 Pb at 2.98–3.37 Å, 3 Cs at 3.53–4.03 Å
S ×4 at 0.0156 0.1574 0.2862; neighbours 1 P at 2.07 Å, 3 Pb at 2.93–3.52 Å, 1 Cs at 3.44 Å
S ×4 at 0.6554 0.4397 0.7482; neighbours 1 P at 2.03 Å, 1 Pb at 2.91 Å, 4 Cs at 3.47–4.03 Å
S ×4 at 0.8849 0.3882 0.0067; neighbours 1 P at 2.04 Å, 2 Pb at 3.00–3.16 Å, 3 Cs at 3.64–4.19 Å
Volume 190.5 Å³ per formula unit, formation energy -0.805 eV/atom

Cs4PdP2Se8
Space group P2_1/c (No. 14), 30 atoms in the conventional cell
Cell: a = 7.429 Å, b = 13.256 Å, c = 9.950 Å, β = 91.92 °
Cs ×4 at 0.3185 0.1340 0.8187; neighbours 11 Se at 3.63–4.67 Å
Cs ×4 at 0.7688 0.3422 0.9652; neighbours 9 Se at 3.56–3.95 Å
P ×4 at 0.2649 0.4192 0.7432; neighbours 4 Se at 2.16–2.25 Å
Pd ×2 at 0.0000 0.0000 0.0000; neighbours 4 Se at 2.44 Å
Se ×4 at 0.8111 0.0768 0.8209; neighbours 1 P at 2.25 Å, 1 Pd at 2.45 Å, 5 Cs at 3.70–4.67 Å
Se ×4 at 0.2624 0.3927 0.9568; neighbours 1 P at 2.16 Å, 5 Cs at 3.61–3.82 Å
Se ×4 at 0.0251 0.1514 0.1393; neighbours 1 P at 2.24 Å, 1 Pd at 2.44 Å, 5 Cs at 3.58–4.59 Å
Se ×4 at 0.5162 0.3732 0.6581; neighbours 1 P at 2.16 Å, 5 Cs at 3.56–3.95 Å
Volume 489.7 Å³ per formula unit, formation energy -0.894 eV/atom